# Lowest-energy products of mixtures of solids, 0 K (calculated)

WO2 + Au: no products of lower energy found

CoI2 + PmI3: no products of lower energy found

Gd2S3 + TiS2: no products of lower energy found

* * *

FeF3 + Cu: no products of lower energy found
Si3N4 + HoN: no products of lower energy found
CCl3 + Lu ⟶ C + LuCl3   -8.73 ± 0.1 eV

* * *

HfS2 + Sm2S3 → Sm2HfS5
Formation energies (kJ/mol): HfS2 -515; Sm2S3 -1152; Sm2HfS5 -1702.
ΔE = 1×(-1702) − 1×(-515) − 1×(-1152) = -35 ± 18 kJ/mol

TiO2 + Ga2O3: no products of lower energy found

CaCl2 + RhCl3: no products of lower energy found

BaTe + Sm2Te3 → BaSm2Te4
Formation energies (kJ/mol): BaTe -406; Sm2Te3 -811; BaSm2Te4 -1225.
ΔE = 1×(-1225) − 1×(-406) − 1×(-811) = -8 ± 20 kJ/mol

Eu2O3 + 2 Gd → 2 Eu + Gd2O3
Formation energies (kJ/mol): Eu2O3 -1667; Gd 0; Eu 0; Gd2O3 -1839.
ΔE = 2×(0) + 1×(-1839) − 1×(-1667) − 2×(0) = -172 ± 13 kJ/mol

AcBr3 + Hg2Br2: no products of lower energy found

SnCl2 + 2 CuCl2 → 2 CuCl + SnCl4
Formation energies (kJ/mol): SnCl2 -334; CuCl2 -218; CuCl -136; SnCl4 -547.
ΔE = 2×(-136) + 1×(-547) − 1×(-334) − 2×(-218) = -49 ± 6 kJ/mol

2 CuO + Re → 2 Cu + ReO2
Formation energies (kJ/mol): CuO -155; Re 0; Cu 0; ReO2 -446.
ΔE = 2×(0) + 1×(-446) − 2×(-155) − 1×(0) = -136 ± 10 kJ/mol

RbF + 3 LuF3 → RbLu3F10
Formation energies (kJ/mol): RbF -557.58; LuF3 -1683.22; RbLu3F10 -5683.66.
ΔE = 1×(-5683.66) − 1×(-557.58) − 3×(-1683.22) ≈ -76 ± 10 kJ/mol

2 HF + Be → H2 + BeF2
Formation energies (kJ/mol): HF -315.75; Be 0.00; H2 0.00; BeF2 -1035.07.
ΔE = 1×(0.00) + 1×(-1035.07) − 2×(-315.75) − 1×(0.00) ≈ -404 ± 30 kJ/mol

* * *

2 PrBr3 + 3 Sr -> 2 Pr + 3 SrBr2   −435 ± 20 kJ/mol
EuBr2 + CsBr -> CsEuBr3   −4 ± 4 kJ/mol
La2S3 + Y -> 2 LaS + YS   −161 ± 20 kJ/mol
HgTe + SrTe: no products of lower energy found

* * *

MgF2 + V: no products of lower energy found
3 NiBr2 + 5 Sn = 3 SnBr2 + Ni3Sn2   -271 ± 30 kJ/mol
TlI + Ta: no products of lower energy found
RuTe2 + WTe2: no products of lower energy found
CeI3 + CoI2: no products of lower energy found
LiCl + Ga: no products of lower energy found
4 PCl5 + 4 Au = 3 AuPCl4 + AuPCl8   -48 ± 50 kJ/mol
Dy2O3 + Ni: no products of lower energy found
Y2S3 + As2S3: no products of lower energy found
SbBr3 + IrBr3: no products of lower energy found

* * *

PbCl4 + 2 Cu -> 2 CuCl + PbCl2   -2.95 ± 0.14 eV
BiBr3 + HoBr3: no products of lower energy found
YF3 + TiF4: no products of lower energy found